# Crystal structures (computed, machine-learned potential, ±0.7 kcal/mol per atom)

Li7Co5O12
Space group C2/m (No. 12), 48 atoms in the conventional cell
Cell: a = 14.572 Å, b = 2.796 Å, c = 9.827 Å, β = 108.55 °
Li ×4 at 0.5027 0.0000 0.2404; neighbours 6 O at 2.03–2.19 Å
Li ×4 at 0.8330 0.0000 0.7508; neighbours 6 O at 1.97–2.11 Å
Li ×4 at 0.8353 0.0000 0.2532; neighbours 6 O at 1.98–2.12 Å
Li ×2 at 0.0000 0.0000 0.0000; neighbours 6 O at 2.01–2.03 Å
Co ×4 at 0.6638 0.0000 0.0023; neighbours 6 O at 1.77–1.94 Å
Co ×2 at 0.5000 0.5000 0.5000; neighbours 6 O at 1.91 Å
Co ×4 at 0.6660 0.0000 0.4984; neighbours 6 O at 1.90 Å
O ×4 at 0.9077 0.5000 0.8813; neighbours 1 Co at 1.77 Å, 5 Li at 1.97–2.03 Å
O ×4 at 0.7554 0.0000 0.3921; neighbours 3 Co at 1.91 Å, 3 Li at 2.06–2.11 Å
O ×4 at 0.5935 0.5000 0.8878; neighbours 2 Co at 1.88 Å, 4 Li at 1.98–2.09 Å
O ×4 at 0.9206 0.5000 0.3917; neighbours 3 Co at 1.90 Å, 3 Li at 2.07–2.19 Å
O ×4 at 0.7536 0.0000 0.8923; neighbours 3 Co at 1.92–1.94 Å, 3 Li at 2.07–2.12 Å
O ×4 at 0.5865 0.5000 0.3892; neighbours 3 Co at 1.91 Å, 3 Li at 2.07–2.11 Å
Volume 189.8 Å³ per formula unit, formation energy -954 kcal/mol

Li9Co7O16
Space group P2 (No. 3), 32 atoms in the conventional cell
Cell: a = 4.916 Å, b = 2.799 Å, c = 18.437 Å, β = 94.19 °
Li ×2 at 0.8738 0.5087 0.1241; neighbours 6 O at 1.96–2.15 Å
Li ×2 at 0.7571 0.9996 0.2502; neighbours 6 O at 2.05–2.10 Å
Li ×2 at 0.6277 0.4994 0.3749; neighbours 6 O at 2.07–2.08 Å
Li ×1 at 0.5000 0.9995 0.5000; neighbours 6 O at 2.07 Å
Li ×1 at 0.0000 0.0017 0.0000; neighbours 6 O at 2.11–2.15 Å
Li ×1 at 0.5000 0.4934 0.0000; neighbours 6 O at 2.01–2.05 Å
Co ×2 at 0.3824 0.9963 0.1230; neighbours 6 O at 1.77–1.96 Å
Co ×2 at 0.2551 0.4989 0.2507; neighbours 6 O at 1.90–1.92 Å
Co ×2 at 0.1281 0.9993 0.3754; neighbours 6 O at 1.91 Å
Co ×1 at 0.0000 0.4994 0.5000; neighbours 6 O at 1.91 Å
O ×2 at 0.2069 0.5057 0.0704; neighbours 2 Co at 1.86–1.90 Å, 4 Li at 1.97–2.13 Å
O ×2 at 0.0979 0.9985 0.1922; neighbours 3 Co at 1.90–1.96 Å, 3 Li at 2.05–2.15 Å
O ×2 at 0.9694 0.4993 0.3159; neighbours 3 Co at 1.91 Å, 3 Li at 2.07 Å
O ×2 at 0.8418 0.9994 0.4403; neighbours 3 Co at 1.91 Å, 3 Li at 2.07 Å
O ×2 at 0.7138 0.4992 0.5648; neighbours 3 Co at 1.91 Å, 3 Li at 2.07 Å
O ×2 at 0.3327 0.0055 0.9307; neighbours 1 Co at 1.77 Å, 5 Li at 1.96–2.15 Å
O ×2 at 0.4640 0.4948 0.8145; neighbours 3 Co at 1.90–1.93 Å, 3 Li at 2.08–2.10 Å
O ×2 at 0.5853 0.9986 0.6892; neighbours 3 Co at 1.91 Å, 3 Li at 2.07–2.09 Å
Volume 253.1 Å³ per formula unit, formation energy -1279 kcal/mol

Li4CoO4
Space group Pnnm (No. 58), 36 atoms in the conventional cell
Cell: a = 6.476 Å, b = 9.231 Å, c = 6.196 Å
Li ×4 at 0.6716 0.5908 0.0000; neighbours 4 O at 1.90–2.21 Å
Li ×8 at 0.9534 0.6271 0.2567; neighbours 4 O at 1.85–2.04 Å
Li ×4 at 0.2487 0.6730 0.0000; neighbours 4 O at 1.95–2.02 Å
Co ×4 at 0.2635 0.6282 0.5000; neighbours 4 O at 1.77–1.86 Å
O ×8 at 0.2369 0.5321 0.2489; neighbours 1 Co at 1.80 Å, 4 Li at 1.92–2.04 Å
O ×4 at 0.4488 0.7694 0.5000; neighbours 1 Co at 1.77 Å, 4 Li at 1.86–2.21 Å
O ×4 at 0.5190 0.7662 0.0000; neighbours 4 Li at 1.85–1.95 Å, 1 Co at 1.86 Å
Volume 92.6 Å³ per formula unit, formation energy -350 kcal/mol